Relaxed crystal structures (calculated, from a machine-learned potential, ±5 kJ/mol per atom)

KCa4H16Si8O28F
Space group P1 (No. 1), 116 atoms in the conventional cell
Cell: a = 9.672 Å, b = 10.566 Å, c = 11.870 Å, α = 87.42 °, β = 86.69 °, γ = 88.62 °
K: neighbours 8 to 11 O at 2.60–3.55 Å, 0 to 2 H at 2.62–2.66 Å
Ca: neighbours 5 to 8 O at 2.25–3.14 Å, 0 to 1 F at 2.17–2.27 Å, 0 to 2 H at 2.44–2.57 Å
Si: neighbours 4 O at 1.57–1.71 Å
H: neighbours 0 to 1 O at 0.97–1.03 Å, 0 to 1 H at 0.74 Å, 0 to 1 Ca at 2.44–2.57 Å, 0 to 1 K at 2.62–2.66 Å, 0 to 1 F at 0.98 Å
O: neighbours 0 to 2 Si at 1.57–1.71 Å, 0 to 3 Ca at 2.25–3.14 Å, 0 to 1 K at 2.60–3.55 Å, 0 to 1 H at 0.97–1.03 Å, 0 to 1 O at 1.45–1.50 Å
F: neighbours 0 to 2 Ca at 2.17–2.27 Å, 0 to 1 H at 0.98 Å
Volume 604.8 Å³ per formula unit, formation energy -11302 kJ/mol

---

KCa4H16Si8O28F
Space group P1 (No. 1), 116 atoms in the conventional cell
Cell: a = 9.666 Å, b = 10.748 Å, c = 11.981 Å, α = 87.31 °, β = 83.36 °, γ = 88.68 °
K: neighbours 9 to 10 O at 2.49–3.51 Å
Ca: neighbours 5 to 7 O at 2.19–3.07 Å, 0 to 2 H at 2.32–2.57 Å, 0 to 1 F at 2.24–2.29 Å
Si: neighbours 4 O at 1.55–1.70 Å
H: neighbours 0 to 1 O at 0.97–1.05 Å, 0 to 1 Ca at 2.32–2.57 Å, 0 to 1 H at 0.74 Å, 0 to 1 F at 0.93 Å
O: neighbours 0 to 2 Si at 1.55–1.70 Å, 0 to 2 Ca at 2.19–3.07 Å, 0 to 1 K at 2.49–3.51 Å, 0 to 1 H at 0.97–1.05 Å, 0 to 1 O at 1.45–1.50 Å
F: neighbours 0 to 1 H at 0.93 Å, 0 to 2 Ca at 2.24–2.29 Å
Volume 617.4 Å³ per formula unit, formation energy -11268 kJ/mol

---

CaH4PO5F
Space group P-1 (No. 2), 24 atoms in the conventional cell
Cell: a = 5.721 Å, b = 6.048 Å, c = 8.259 Å, α = 108.75 °, β = 92.53 °, γ = 114.28 °
Ca ×2 at 0.9767 0.1759 0.8530; neighbours 7 O at 2.31–2.52 Å, 1 F at 2.99 Å
P ×2 at 0.4430 0.6518 0.8482; neighbours 3 O at 1.50–1.52 Å, 1 F at 1.58 Å
H ×2 at 0.8894 0.6486 0.6362; neighbours 1 O at 0.97 Å
H ×2 at 0.8094 0.7307 0.4908; neighbours 1 O at 0.98 Å
H ×2 at 0.2376 0.7924 0.4759; neighbours 1 O at 0.97 Å
H ×2 at 0.3922 0.7057 0.3332; neighbours 1 O at 0.98 Å
O ×2 at 0.7291 0.8073 0.9327; neighbours 1 P at 1.50 Å, 2 Ca at 2.34–2.42 Å
O ×2 at 0.3601 0.3755 0.7206; neighbours 1 P at 1.52 Å, 1 Ca at 2.52 Å
O ×2 at 0.2531 0.6495 0.9681; neighbours 1 P at 1.50 Å, 2 Ca at 2.31–2.45 Å
O ×2 at 0.9202 0.7994 0.6064; neighbours 2 H at 0.97 Å, 1 Ca at 2.41 Å
O ×2 at 0.2269 0.7140 0.3522; neighbours 2 H at 0.97–0.98 Å, 1 Ca at 2.42 Å
F ×2 at 0.5928 0.1972 0.2686; neighbours 1 P at 1.58 Å, 1 Ca at 2.99 Å
Volume 120.7 Å³ per formula unit, formation energy -2496 kJ/mol

---

CaH4SiO2F6
Space group P2_1/c (No. 14), 56 atoms in the conventional cell
Cell: a = 5.669 Å, b = 9.090 Å, c = 11.080 Å, β = 111.33 °
Ca ×4 at 0.7944 0.6875 0.9530; neighbours 5 F at 2.30–2.40 Å, 3 O at 2.43–2.49 Å
Si ×4 at 0.8632 0.4621 0.2652; neighbours 6 F at 1.67–1.70 Å
H ×4 at 0.6628 0.3556 0.9280; neighbours 1 O at 0.97 Å
H ×4 at 0.7680 0.4024 0.8232; neighbours 1 O at 0.97 Å
H ×4 at 0.5298 0.8707 0.0932; neighbours 1 O at 0.96 Å
H ×4 at 0.3427 0.8596 0.9514; neighbours 1 O at 0.97 Å
O ×4 at 0.7875 0.4190 0.9127; neighbours 2 H at 0.97 Å, 2 Ca at 2.48 Å
O ×4 at 0.4775 0.8075 0.0182; neighbours 2 H at 0.96 Å, 1 Ca at 2.43 Å
F ×4 at 0.7362 0.5834 0.3388; neighbours 1 Si at 1.68 Å, 1 Ca at 2.40 Å
F ×4 at 0.9910 0.3439 0.1880; neighbours 1 Si at 1.69 Å, 1 Ca at 2.32 Å
F ×4 at 0.5914 0.3627 0.2153; neighbours 1 Si at 1.70 Å, 1 Ca at 2.35 Å
F ×4 at 0.1406 0.5546 0.3155; neighbours 1 Si at 1.69 Å
F ×4 at 0.9705 0.3597 0.3996; neighbours 1 Si at 1.67 Å, 1 Ca at 2.30 Å
F ×4 at 0.7534 0.5640 0.1293; neighbours 1 Si at 1.68 Å, 1 Ca at 2.34 Å
Volume 133.0 Å³ per formula unit, formation energy -3604 kJ/mol

---

Ca5HSi2O9F
Space group P2_1 (No. 4), 36 atoms in the conventional cell
Cell: a = 6.949 Å, b = 9.899 Å, c = 6.995 Å, β = 109.97 °
Ca ×2 at 0.2891 0.8026 0.5137; neighbours 1 F at 2.23 Å, 1 H at 2.24 Å, 5 O at 2.28–2.48 Å
Ca ×2 at 0.1904 0.4514 0.3212; neighbours 8 O at 2.37–3.08 Å
Ca ×2 at 0.3568 0.1742 0.6458; neighbours 1 F at 2.19 Å, 6 O at 2.22–3.01 Å
Ca ×2 at 0.1545 0.5701 0.8331; neighbours 6 O at 2.36–2.67 Å, 1 H at 2.50 Å
Ca ×2 at 0.6487 0.4216 0.9470; neighbours 1 F at 2.22 Å, 5 O at 2.24–2.84 Å, 1 H at 2.28 Å
Si ×2 at 0.3479 0.2144 0.1149; neighbours 3 O at 1.63–1.74 Å, 1 Si at 2.56 Å
Si ×2 at 0.9714 0.2584 0.9079; neighbours 1 H at 1.59 Å, 5 O at 1.71–2.02 Å, 1 Si at 2.56 Å
H ×2 at 0.8837 0.3946 0.7882; neighbours 1 Si at 1.59 Å, 3 Ca at 2.24–2.50 Å
O ×2 at 0.8720 0.6165 0.9876; neighbours 2 Si at 1.74–1.77 Å, 3 Ca at 2.43–3.08 Å
O ×2 at 0.9604 0.7345 0.3489; neighbours 1 O at 1.50 Å, 1 Si at 2.02 Å, 2 Ca at 2.28–2.30 Å
O ×2 at 0.3742 0.2458 0.3507; neighbours 1 Si at 1.63 Å, 3 Ca at 2.22–2.37 Å
O ×2 at 0.7884 0.8518 0.0073; neighbours 2 Si at 1.71–1.82 Å, 2 Ca at 2.40–2.55 Å
O ×2 at 0.5102 0.4683 0.6009; neighbours 1 O at 1.51 Å, 4 Ca at 2.33–3.01 Å
O ×2 at 0.9565 0.1144 0.5190; neighbours 1 O at 1.50 Å, 4 Ca at 2.36–2.68 Å
O ×2 at 0.9208 0.2983 0.1241; neighbours 1 Si at 1.71 Å, 3 Ca at 2.24–2.44 Å
O ×2 at 0.6526 0.9135 0.3215; neighbours 1 O at 1.51 Å, 4 Ca at 2.29–2.52 Å
O ×2 at 0.2575 0.6743 0.2069; neighbours 1 Si at 1.73 Å, 5 Ca at 2.44–2.84 Å
F ×2 at 0.3726 0.9642 0.7491; neighbours 3 Ca at 2.19–2.23 Å
Volume 226.1 Å³ per formula unit, formation energy -4424 kJ/mol

---

CaTiH6O2F6
Space group C2 (No. 5), 32 atoms in the conventional cell
Cell: a = 12.188 Å, b = 6.650 Å, c = 4.594 Å, β = 107.02 °
Ca ×2 at 0.0000 0.4912 0.5000; neighbours 4 F at 2.23–2.32 Å, 2 O at 2.35 Å
Ti ×2 at 0.5000 0.4875 0.5000; neighbours 6 F at 2.07–2.20 Å
H ×4 at 0.8625 0.6490 0.8771; neighbours 1 O at 0.98 Å
H ×4 at 0.7723 0.5761 0.5779; neighbours 1 O at 0.96 Å
H ×4 at 0.8862 0.1482 0.9237; neighbours 1 F at 1.03 Å
O ×4 at 0.8490 0.5534 0.7089; neighbours 2 H at 0.96 Å, 1 Ca at 2.35 Å
F ×4 at 0.8686 0.0783 0.7151; neighbours 1 H at 1.03 Å, 1 Ti at 2.20 Å
F ×4 at 0.5783 0.2550 0.7859; neighbours 1 Ti at 2.07 Å, 1 Ca at 2.23 Å
F ×4 at 0.5843 0.7228 0.8071; neighbours 1 Ti at 2.16 Å, 1 Ca at 2.32 Å
Volume 178.0 Å³ per formula unit, formation energy -3320 kJ/mol

---

CaH2Sb2F14
Space group P2_1/c (No. 14), 76 atoms in the conventional cell
Cell: a = 9.157 Å, b = 10.850 Å, c = 12.182 Å, β = 119.27 °
Ca ×4 at 0.1135 0.2506 0.2912; neighbours 8 F at 2.29–2.42 Å
Sb ×4 at 0.4053 0.7143 0.4109; neighbours 6 F at 1.85–1.90 Å
Sb ×2 at 0.0000 0.0000 0.0000; neighbours 6 F at 1.85–1.90 Å
Sb ×2 at 0.0000 0.5000 0.0000; neighbours 6 F at 1.84–1.90 Å
H ×4 at 0.5919 0.7427 0.7629; neighbours 1 F at 0.95 Å
H ×4 at 0.3277 0.9982 0.3653; neighbours 1 F at 0.95 Å
F ×4 at 0.7731 0.0215 0.8944; neighbours 1 Sb at 1.85 Å
F ×4 at 0.6927 0.7088 0.7722; neighbours 1 H at 0.95 Å, 1 Ca at 2.30 Å
F ×4 at 0.5569 0.1135 0.5911; neighbours 1 Sb at 1.90 Å
F ×4 at 0.7742 0.4652 0.9116; neighbours 1 Sb at 1.84 Å
F ×4 at 0.3577 0.5476 0.3993; neighbours 1 Sb at 1.85 Å
F ×4 at 0.5516 0.3002 0.7242; neighbours 1 Sb at 1.88 Å
F ×4 at 0.3612 0.3017 0.4793; neighbours 1 Sb at 1.90 Å, 1 Ca at 2.37 Å
F ×4 at 0.3698 0.7367 0.5463; neighbours 1 Sb at 1.85 Å
F ×4 at 0.2518 0.0655 0.3389; neighbours 1 H at 0.95 Å, 1 Ca at 2.29 Å
F ×4 at 0.1769 0.7470 0.2959; neighbours 1 Sb at 1.90 Å, 1 Ca at 2.33 Å
F ×4 at 0.0051 0.1408 0.0942; neighbours 1 Sb at 1.90 Å, 1 Ca at 2.42 Å
F ×4 at 0.0162 0.4101 0.1395; neighbours 1 Sb at 1.90 Å, 1 Ca at 2.37 Å
F ×4 at 0.9535 0.6442 0.0657; neighbours 1 Sb at 1.90 Å, 1 Ca at 2.41 Å
F ×4 at 0.9543 0.9024 0.1084; neighbours 1 Sb at 1.89 Å, 1 Ca at 2.31 Å
Volume 264.0 Å³ per formula unit, formation energy -4743 kJ/mol

---

RbCaHfF7
Space group Cmcm (No. 63), 40 atoms in the conventional cell
Cell: a = 6.848 Å, b = 11.059 Å, c = 8.482 Å
Rb ×4 at 0.5000 0.5000 0.5000; neighbours 10 F at 2.95–3.27 Å
Ca ×4 at 0.5000 0.1904 0.7500; neighbours 7 F at 2.24–2.33 Å
Hf ×4 at 0.5000 0.8048 0.7500; neighbours 7 F at 2.00–2.08 Å
F ×8 at 0.7920 0.8570 0.7500; neighbours 1 Hf at 2.08 Å, 1 Ca at 2.33 Å, 2 Rb at 3.00 Å
F ×4 at 0.5000 0.9878 0.7500; neighbours 1 Hf at 2.02 Å, 1 Ca at 2.24 Å
F ×8 at 0.5000 0.7951 0.5140; neighbours 1 Hf at 2.00 Å, 1 Ca at 2.25 Å, 1 Rb at 3.27 Å
F ×8 at 0.1749 0.1506 0.7500; neighbours 1 Hf at 2.08 Å, 1 Ca at 2.27 Å, 2 Rb at 2.95 Å
Volume 160.6 Å³ per formula unit, formation energy -3823 kJ/mol

* * *

Relaxed crystal structure (±0.7 kcal/mol per atom)

### Ca2HoF7
Space group R3m (No. 160), 90 atoms in the conventional cell
Cell: a = 3.841 Å, c = 88.631 Å
Ca ×3 at 0.0000 0.0000 0.0865; neighbours 6 F at 2.35 Å
Ca ×3 at 0.0000 0.0000 0.3837; neighbours 8 F at 2.33–2.41 Å
Ca ×3 at 0.6667 0.3333 0.3484; neighbours 8 F at 2.34–2.36 Å
Ca ×3 at 0.3333 0.6667 0.3132; neighbours 8 F at 2.35–2.40 Å
Ca ×3 at 0.6667 0.3333 0.2772; neighbours 7 F at 2.21–2.39 Å
Ca ×3 at 0.6667 0.3333 0.1233; neighbours 8 F at 2.23–2.43 Å
Ho ×3 at 0.0000 0.0000 0.2396; neighbours 11 F at 2.22–2.53 Å
Ho ×3 at 0.6667 0.3333 0.2002; neighbours 11 F at 2.22–2.53 Å
Ho ×3 at 0.0000 0.0000 0.1608; neighbours 11 F at 2.22–2.54 Å
F ×3 at 0.6667 0.3333 0.3751; neighbours 4 Ca at 2.35 Å
F ×3 at 0.0000 0.0000 0.3574; neighbours 4 Ca at 2.33–2.35 Å
F ×3 at 0.3333 0.6667 0.3398; neighbours 4 Ca at 2.35 Å
F ×3 at 0.6667 0.3333 0.3221; neighbours 4 Ca at 2.34 Å
F ×3 at 0.0000 0.0000 0.2671; neighbours 3 Ca at 2.39 Å, 1 Ho at 2.43 Å
F ×3 at 0.0000 0.0000 0.3044; neighbours 3 Ca at 2.35 Å
F ×3 at 0.3333 0.6667 0.2861; neighbours 4 Ca at 2.35–2.40 Å
F ×3 at 0.6667 0.3333 0.2259; neighbours 4 Ho at 2.27–2.53 Å
F ×3 at 0.3333 0.6667 0.2396; neighbours 3 Ho at 2.22 Å
F ×3 at 0.6667 0.3333 0.2523; neighbours 1 Ca at 2.21 Å, 3 Ho at 2.49 Å
F ×3 at 0.0000 0.0000 0.1867; neighbours 4 Ho at 2.30–2.52 Å
F ×3 at 0.0000 0.0000 0.2139; neighbours 4 Ho at 2.28–2.53 Å
F ×3 at 0.6667 0.3333 0.1484; neighbours 1 Ca at 2.23 Å, 3 Ho at 2.47 Å
F ×3 at 0.3333 0.6667 0.2004; neighbours 3 Ho at 2.22 Å
F ×3 at 0.3333 0.6667 0.1611; neighbours 3 Ho at 2.22 Å
F ×3 at 0.6667 0.3333 0.1748; neighbours 4 Ho at 2.25–2.54 Å
F ×3 at 0.6667 0.3333 0.0960; neighbours 4 Ca at 2.37–2.43 Å
F ×3 at 0.0000 0.0000 0.1335; neighbours 3 Ca at 2.39 Å, 1 Ho at 2.42 Å
F ×3 at 0.3333 0.6667 0.1147; neighbours 3 Ca at 2.35 Å
F ×3 at 0.0000 0.0000 0.4109; neighbours 4 Ca at 2.35–2.41 Å
F ×3 at 0.3333 0.6667 0.3927; neighbours 3 Ca at 2.36 Å
Volume 125.8 Å³ per formula unit, formation energy -979 kcal/mol